Crystal structures (computed, ±0.05 eV per atom)

MgLa
Space group Pm-3m (No. 221), 2 atoms in the conventional cell
Cell: a = 3.950 Å
La ×1 at 0.5000 0.5000 0.5000; neighbours 8 Mg at 3.42 Å, 6 La at 3.95 Å
Mg ×1 at 0.0000 0.0000 0.0000; neighbours 8 La at 3.42 Å
Volume 61.6 Å³ per formula unit, formation energy -0.29 eV per formula unit
Same arrangement of atoms: SrCd, TmAu, AuZn, CoSi

---

Mg3La
Space group P6_3/mmc (No. 194), 8 atoms in the conventional cell
Cell: a = 6.909 Å, c = 5.244 Å
La ×2 at 0.3333 0.6667 0.2500; neighbours 12 Mg at 3.34–3.46 Å, 6 La at 4.77 Å
Mg ×6 at 0.8397 0.6794 0.2500; neighbours 6 Mg at 3.25–3.32 Å, 4 La at 3.34–3.46 Å
Volume 108.4 Å³ per formula unit, formation energy -0.49 eV per formula unit
Same arrangement of atoms: SrHg3

---

MgLa
Space group Amm2 (No. 38), 12 atoms in the conventional cell
Cell: a = 5.573 Å, b = 10.357 Å, c = 6.327 Å
La ×4 at 0.5000 0.8203 0.8032; neighbours 7 Mg at 3.32–3.83 Å, 7 La at 3.48–4.64 Å
La ×2 at 0.0000 0.0000 0.0411; neighbours 8 Mg at 3.34–3.73 Å, 8 La at 3.67–4.64 Å
Mg ×2 at 0.5000 0.0000 0.3323; neighbours 8 La at 3.32–3.83 Å, 4 Mg at 3.42 Å
Mg ×4 at 0.0000 0.1575 0.5102; neighbours 3 Mg at 3.26–3.42 Å, 7 La at 3.35–3.73 Å
Volume 60.9 Å³ per formula unit, formation energy -0.05 eV per formula unit

---

Mg2La
Space group Cmcm (No. 63), 12 atoms in the conventional cell
Cell: a = 3.453 Å, b = 17.499 Å, c = 5.621 Å
La ×4 at 0.0000 0.6067 0.2500; neighbours 10 Mg at 3.39–3.50 Å, 4 La at 3.45–4.67 Å
Mg ×4 at 0.0000 0.9397 0.2500; neighbours 6 Mg at 3.27–3.52 Å, 6 La at 3.39 Å
Mg ×4 at 0.5000 0.7807 0.2500; neighbours 8 Mg at 3.27–3.47 Å, 4 La at 3.43–3.50 Å
Volume 84.9 Å³ per formula unit, formation energy -0.14 eV per formula unit